## Crystal structure (calculated, ±0.03 eV per atom)

### MgMn6O7F5
Space group P1 (No. 1), 19 atoms in the conventional cell
Cell: a = 5.663 Å, b = 5.901 Å, c = 7.489 Å, α = 109.44 °, β = 94.03 °, γ = 113.19 °
Mg ×1 at 0.6780 0.9851 0.1683; neighbours 3 F at 1.95–2.00 Å, 3 O at 1.99–2.06 Å
Mn ×1 at 0.7067 0.4574 0.1535; neighbours 4 O at 1.87–2.21 Å, 1 F at 2.00 Å
Mn ×1 at 0.2991 0.0029 0.3424; neighbours 3 O at 1.88–2.02 Å, 3 F at 1.89–2.20 Å
Mn ×1 at 0.6478 0.0081 0.6839; neighbours 3 O at 1.87–1.99 Å, 3 F at 2.12–2.17 Å
Mn ×1 at 0.2821 0.4867 0.8342; neighbours 4 O at 1.99–2.31 Å, 2 F at 2.33–2.52 Å
Mn ×1 at 0.9891 0.5178 0.5192; neighbours 4 O at 1.89–1.98 Å, 2 F at 2.07–2.35 Å
Mn ×1 at 0.0778 0.0071 0.9773; neighbours 3 O at 1.81–2.02 Å, 3 F at 2.03–2.29 Å
O ×1 at 0.0315 0.6819 0.3328; neighbours 3 Mn at 1.87–1.93 Å
O ×1 at 0.3456 0.7086 0.6692; neighbours 3 Mn at 1.88–2.03 Å
O ×1 at 0.2790 0.8542 0.0710; neighbours 3 Mn at 1.90–2.31 Å, 1 Mg at 2.06 Å
O ×1 at 0.8023 0.1413 0.9666; neighbours 3 Mn at 1.99–2.21 Å, 1 Mg at 2.05 Å
O ×1 at 0.9157 0.3136 0.6738; neighbours 3 Mn at 1.87–1.99 Å
O ×1 at 0.6347 0.2994 0.3397; neighbours 3 Mn at 1.90–2.02 Å, 1 Mg at 1.99 Å
O ×1 at 0.3624 0.3128 0.0081; neighbours 3 Mn at 1.81–2.03 Å
F ×1 at 0.8912 0.8082 0.6910; neighbours 3 Mn at 2.03–2.15 Å
F ×1 at 0.5862 0.8461 0.3762; neighbours 1 Mg at 2.00 Å, 2 Mn at 2.12–2.20 Å
F ×1 at 0.0546 0.1710 0.2953; neighbours 1 Mg at 1.96 Å, 3 Mn at 2.07–2.35 Å
F ×1 at 0.3830 0.1675 0.6176; neighbours 3 Mn at 1.89–2.33 Å
F ×1 at 0.7595 0.7005 0.0118; neighbours 1 Mg at 1.95 Å, 3 Mn at 2.00–2.52 Å
Volume 211.0 Å³ per formula unit, formation energy −44.65 eV per formula unit

---

## Crystal structures (±0.03 eV/atom)

### LiMnF3
Space group P6_322 (No. 182), 10 atoms in the conventional cell
Cell: a = 5.093 Å, c = 4.739 Å
Li ×2 at 0.0000 0.0000 0.7500; neighbours 6 F at 1.97 Å
Mn ×2 at 0.6667 0.3333 0.2500; neighbours 6 F at 2.12 Å
F ×6 at 0.0000 0.6905 0.0000; neighbours 2 Li at 1.97 Å, 2 Mn at 2.12 Å
Volume 53.2 Å³ per formula unit, formation energy -3.057 eV/atom

### LiMn2F7
Space group Cc (No. 9), 40 atoms in the conventional cell
Cell: a = 5.325 Å, b = 10.123 Å, c = 9.496 Å, β = 104.24 °
Li ×4 at 0.8316 0.7683 0.1429; neighbours 4 F at 1.86–2.02 Å
Mn ×4 at 0.7707 0.5272 0.5837; neighbours 6 F at 1.78–2.15 Å
Mn ×4 at 0.2118 0.5495 0.9296; neighbours 6 F at 1.78–2.15 Å
F ×4 at 0.5392 0.5615 0.4098; neighbours 2 Mn at 1.83–2.12 Å
F ×4 at 0.4817 0.9725 0.7657; neighbours 2 Mn at 1.90 Å
F ×4 at 0.8932 0.6244 0.0085; neighbours 2 Mn at 1.88–2.15 Å, 1 Li at 2.02 Å
F ×4 at 0.4586 0.6030 0.0936; neighbours 2 Mn at 1.85–2.14 Å
F ×4 at 0.1658 0.8326 0.1663; neighbours 1 Mn at 1.78 Å, 1 Li at 1.86 Å
F ×4 at 0.1213 0.5954 0.5335; neighbours 2 Mn at 1.89–2.15 Å, 1 Li at 1.91 Å
F ×4 at 0.7668 0.8128 0.3245; neighbours 1 Mn at 1.78 Å, 1 Li at 1.89 Å
Volume 124.0 Å³ per formula unit, formation energy -2.766 eV/atom

### Li3MnF6
Space group P1 (No. 1), 10 atoms in the conventional cell
Cell: a = 4.968 Å, b = 5.004 Å, c = 5.035 Å, α = 118.21 °, β = 99.40 °, γ = 102.19 °
Li ×1 at 0.4823 0.8105 0.1858; neighbours 6 F at 1.93–2.16 Å
Li ×1 at 0.5550 0.4751 0.4742; neighbours 5 F at 1.88–2.00 Å
Li ×1 at 0.4855 0.1626 0.7959; neighbours 6 F at 1.87–2.14 Å
Mn ×1 at 0.9964 0.0112 0.0113; neighbours 6 F at 1.82–2.08 Å
F ×1 at 0.7604 0.2219 0.2088; neighbours 1 Mn at 1.84 Å, 3 Li at 1.96–2.16 Å
F ×1 at 0.2217 0.7971 0.8067; neighbours 1 Mn at 1.82 Å, 2 Li at 2.04–2.09 Å
F ×1 at 0.2890 0.1021 0.4106; neighbours 3 Li at 1.87–1.93 Å, 1 Mn at 2.06 Å
F ×1 at 0.7269 0.6251 0.9214; neighbours 1 Mn at 1.90 Å, 3 Li at 1.97–2.10 Å
F ×1 at 0.7116 0.9067 0.5961; neighbours 3 Li at 1.88–1.96 Å, 1 Mn at 2.08 Å
F ×1 at 0.2713 0.3877 0.0892; neighbours 1 Mn at 1.90 Å, 3 Li at 1.93–2.01 Å
Volume 102.7 Å³ per formula unit, formation energy -2.998 eV/atom

### Li2MnF6
Space group P4_2/mnm (No. 136), 18 atoms in the conventional cell
Cell: a = 4.534 Å, c = 8.706 Å
Li ×4 at 0.0000 0.0000 0.3373; neighbours 6 F at 1.99–2.02 Å
Mn ×2 at 0.0000 0.0000 0.0000; neighbours 6 F at 1.80 Å
F ×8 at 0.1907 0.8093 0.1520; neighbours 1 Mn at 1.80 Å, 2 Li at 1.99–2.02 Å
F ×4 at 0.2186 0.7814 0.5000; neighbours 1 Mn at 1.80 Å, 2 Li at 1.99 Å
Volume 89.5 Å³ per formula unit, formation energy -2.822 eV/atom
Same arrangement of atoms: MgTa2O6, Li2VF6, ZnSb2O6, Li2PtF6

### Li4Mn3F10
Space group P-1 (No. 2), 17 atoms in the conventional cell
Cell: a = 5.046 Å, b = 5.375 Å, c = 7.561 Å, α = 70.92 °, β = 74.61 °, γ = 78.65 °
Li ×2 at 0.9852 0.7017 0.3477; neighbours 5 F at 1.88–2.02 Å
Li ×2 at 0.5021 0.6459 0.2021; neighbours 5 F at 1.87–2.09 Å
Mn ×2 at 0.1769 0.2408 0.1439; neighbours 7 F at 2.07–2.28 Å
Mn ×1 at 0.5000 0.0000 0.5000; neighbours 6 F at 2.06–2.16 Å
F ×2 at 0.8912 0.5968 0.1557; neighbours 2 Li at 1.88–1.91 Å, 2 Mn at 2.17–2.24 Å
F ×1 at 0.5000 0.5000 0.0000; neighbours 2 Li at 1.93 Å, 2 Mn at 2.18 Å
F ×1 at 0.5000 0.0000 0.0000; neighbours 2 Li at 2.01 Å, 2 Mn at 2.16 Å
F ×2 at 0.8239 0.0531 0.2646; neighbours 1 Li at 1.88 Å, 2 Mn at 2.06 Å
F ×2 at 0.2942 0.8505 0.3603; neighbours 2 Li at 1.87–1.92 Å, 2 Mn at 2.08–2.28 Å
F ×2 at 0.2469 0.3622 0.3887; neighbours 3 Li at 1.98–2.09 Å, 2 Mn at 2.16–2.28 Å
Volume 185.5 Å³ per formula unit, formation energy -3.000 eV/atom

### LiMnF4
Space group C2/m (No. 12), 24 atoms in the conventional cell
Cell: a = 12.165 Å, b = 4.146 Å, c = 6.366 Å, β = 105.52 °
Li ×4 at 0.0911 0.0000 0.2123; neighbours 5 F at 1.85–2.19 Å
Mn ×4 at 0.2036 0.0000 0.8009; neighbours 6 F at 1.78–2.14 Å
F ×4 at 0.0674 0.0000 0.8706; neighbours 1 Mn at 1.83 Å, 2 Li at 1.86–2.12 Å
F ×4 at 0.1394 0.0000 0.5139; neighbours 1 Mn at 1.78 Å, 1 Li at 1.85 Å
F ×4 at 0.2307 0.5000 0.8792; neighbours 3 Mn at 1.98–2.14 Å
F ×4 at 0.1512 0.5000 0.2235; neighbours 1 Mn at 1.81 Å, 2 Li at 2.19 Å
Volume 77.3 Å³ per formula unit, formation energy -2.848 eV/atom

---

## Crystal structures (±0.05 eV/atom)

### MgMn8O13F3
Space group P1 (No. 1), 25 atoms in the conventional cell
Cell: a = 5.719 Å, b = 6.355 Å, c = 7.162 Å, α = 92.23 °, β = 97.38 °, γ = 92.40 °
Mg ×1 at 0.5880 0.8750 0.1012; neighbours 2 F at 1.89–2.00 Å, 4 O at 1.96–2.14 Å
Mn ×1 at 0.3545 0.8741 0.6255; neighbours 4 O at 1.84–2.38 Å, 1 F at 1.91 Å
Mn ×1 at 0.8498 0.6203 0.8712; neighbours 6 O at 1.82–2.53 Å
Mn ×1 at 0.1171 0.8906 0.1633; neighbours 4 O at 1.88–1.94 Å, 2 F at 2.11–2.20 Å
Mn ×1 at 0.1348 0.3526 0.6130; neighbours 5 O at 1.79–2.02 Å, 1 F at 1.93 Å, 1 Mn at 2.82 Å
Mn ×1 at 0.8540 0.1336 0.8592; neighbours 5 O at 1.83–1.96 Å, 1 F at 1.99 Å
Mn ×1 at 0.8567 0.6234 0.3851; neighbours 6 O at 1.81–1.99 Å, 1 Mn at 2.82 Å
Mn ×1 at 0.6198 0.1435 0.4107; neighbours 5 O at 1.89–2.06 Å, 1 F at 2.51 Å
Mn ×1 at 0.3966 0.3611 0.0862; neighbours 4 O at 1.87–2.21 Å, 1 F at 1.90 Å
O ×1 at 0.0546 0.8922 0.8905; neighbours 3 Mn at 1.94–2.04 Å
O ×1 at 0.6092 0.9152 0.8286; neighbours 3 Mn at 1.92–2.38 Å, 1 Mg at 2.00 Å
O ×1 at 0.6258 0.8468 0.4004; neighbours 3 Mn at 1.89–2.38 Å, 1 Mg at 2.14 Å
O ×1 at 0.6728 0.3649 0.8963; neighbours 3 Mn at 1.86–2.21 Å
O ×1 at 0.9092 0.5623 0.6312; neighbours 3 Mn at 1.81–1.91 Å
O ×1 at 0.1300 0.3229 0.8919; neighbours 4 Mn at 1.93–2.53 Å
O ×1 at 0.1121 0.8303 0.4170; neighbours 3 Mn at 1.88–1.91 Å
O ×1 at 0.8834 0.1556 0.6086; neighbours 3 Mn at 1.83–1.93 Å
O ×1 at 0.0714 0.4103 0.3691; neighbours 2 Mn at 1.79–1.88 Å
O ×1 at 0.8578 0.6892 0.1296; neighbours 3 Mn at 1.88–1.90 Å, 1 Mg at 1.98 Å
O ×1 at 0.3611 0.1581 0.5846; neighbours 3 Mn at 1.84–2.06 Å
O ×1 at 0.6015 0.4196 0.3183; neighbours 3 Mn at 1.90–1.92 Å
O ×1 at 0.3807 0.0907 0.1803; neighbours 3 Mn at 1.87–2.01 Å, 1 Mg at 1.96 Å
F ×1 at 0.3706 0.5800 0.6654; neighbours 2 Mn at 1.91–1.93 Å
F ×1 at 0.3520 0.6546 0.0697; neighbours 1 Mg at 1.89 Å, 2 Mn at 1.90–2.20 Å
F ×1 at 0.8433 0.1030 0.1332; neighbours 3 Mn at 1.99–2.51 Å, 1 Mg at 2.00 Å
Volume 257.7 Å³ per formula unit, formation energy -2.084 eV/atom

### SmPd3B
Space group Pm-3m (No. 221), 5 atoms in the conventional cell
Cell: a = 4.295 Å
Sm ×1 at 0.0000 0.0000 0.0000; neighbours 12 Pd at 3.04 Å, 6 Sm at 4.29 Å
B ×1 at 0.5000 0.5000 0.5000; neighbours 6 Pd at 2.15 Å
Pd ×3 at 0.0000 0.5000 0.5000; neighbours 2 B at 2.15 Å, 8 Pd at 3.04 Å, 4 Sm at 3.04 Å
Volume 79.2 Å³ per formula unit, formation energy -0.602 eV/atom
Same arrangement of atoms: ScPd3C, SmRh3B

### LiLa6Mn3O14
Space group Pc (No. 7), 48 atoms in the conventional cell
Cell: a = 5.478 Å, b = 5.475 Å, c = 21.190 Å, β = 104.89 °
Li ×2 at 0.6618 0.0011 0.4073; neighbours 6 O at 1.98–2.40 Å
La ×2 at 0.5638 0.5112 0.3214; neighbours 9 O at 2.43–3.12 Å
La ×2 at 0.9226 0.5108 0.6813; neighbours 9 O at 2.30–3.07 Å
La ×2 at 0.7408 0.4901 0.4949; neighbours 12 O at 2.46–3.17 Å
La ×2 at 0.4431 0.0087 0.1821; neighbours 9 O at 2.28–3.06 Å
La ×2 at 0.0877 0.0121 0.8212; neighbours 9 O at 2.43–3.14 Å
La ×2 at 0.2372 0.0064 0.9950; neighbours 12 O at 2.46–3.17 Å
Mn ×2 at 0.3443 0.5039 0.0967; neighbours 6 O at 1.87–2.23 Å
Mn ×2 at 0.1493 0.5079 0.9040; neighbours 6 O at 1.89–2.32 Å
Mn ×2 at 0.8503 0.0025 0.5963; neighbours 6 O at 1.89–2.14 Å
O ×2 at 0.1300 0.7384 0.1177; neighbours 2 Mn at 1.87–2.05 Å, 4 La at 2.40–3.17 Å
O ×2 at 0.6067 0.7558 0.0986; neighbours 2 Mn at 1.89–1.99 Å, 4 La at 2.58–2.92 Å
O ×2 at 0.4052 0.7386 0.4153; neighbours 1 Mn at 1.92 Å, 1 Li at 2.05 Å, 4 La at 2.54–2.67 Å
O ×2 at 0.9077 0.7403 0.4030; neighbours 1 Mn at 1.89 Å, 1 Li at 1.98 Å, 4 La at 2.54–2.72 Å
O ×2 at 0.5695 0.7357 0.5808; neighbours 2 Mn at 1.89–2.09 Å, 4 La at 2.62–2.79 Å
O ×2 at 0.0944 0.7565 0.5988; neighbours 2 Mn at 1.89–1.98 Å, 4 La at 2.57–2.92 Å
O ×2 at 0.8941 0.7488 0.8871; neighbours 1 Mn at 1.89 Å, 1 Li at 1.99 Å, 4 La at 2.43–2.94 Å
O ×2 at 0.3971 0.7485 0.9032; neighbours 1 Mn at 1.89 Å, 1 Li at 1.98 Å, 4 La at 2.54–2.72 Å
O ×2 at 0.1964 0.5584 0.0032; neighbours 2 Mn at 1.96–2.07 Å, 4 La at 2.47–3.04 Å
O ×2 at 0.0834 0.5377 0.2921; neighbours 5 La at 2.30–3.07 Å, 1 Mn at 2.32 Å
O ×2 at 0.4989 0.5427 0.7042; neighbours 1 Mn at 2.23 Å, 5 La at 2.43–3.07 Å
O ×2 at 0.8020 0.0446 0.5048; neighbours 1 Mn at 1.90 Å, 1 Li at 2.03 Å, 4 La at 2.46–3.06 Å
O ×2 at 0.9165 0.0340 0.1998; neighbours 1 Mn at 2.14 Å, 5 La at 2.51–3.01 Å
O ×2 at 0.4971 0.0458 0.7914; neighbours 5 La at 2.28–3.14 Å, 1 Li at 2.40 Å
Volume 307.1 Å³ per formula unit, formation energy -3.145 eV/atom

### Ti4H5
Space group P-42m (No. 111), 9 atoms in the conventional cell
Cell: a = 4.259 Å, c = 4.468 Å
Ti ×4 at 0.7432 0.2568 0.2533; neighbours 5 H at 1.87–1.92 Å
H ×2 at 0.5000 0.0000 0.0000; neighbours 4 Ti at 1.88 Å
H ×2 at 0.5000 0.0000 0.5000; neighbours 4 Ti at 1.87 Å
H ×1 at 0.0000 0.0000 0.0000; neighbours 4 Ti at 1.92 Å
Volume 81.0 Å³ per formula unit, formation energy -0.412 eV/atom

### Ir4Ga8B
Space group I4_1/acd (No. 142), 104 atoms in the conventional cell, origin choice 2
Cell: a = 8.519 Å, c = 20.927 Å
Ga ×32 at 0.4398 0.9642 0.3118; neighbours 4 Ir at 2.58–2.62 Å, 5 Ga at 2.66–2.72 Å
Ga ×32 at 0.7157 0.1851 0.1914; neighbours 4 Ir at 2.58–2.65 Å, 5 Ga at 2.67–2.75 Å
B ×8 at 0.0000 0.7500 0.8750; neighbours 4 Ir at 2.12 Å
Ir ×16 at 0.5000 0.7500 0.0235; neighbours 1 B at 2.12 Å, 8 Ga at 2.58–2.61 Å, 2 Ir at 3.01 Å
Ir ×16 at 0.1765 0.0735 0.1250; neighbours 1 B at 2.13 Å, 8 Ga at 2.58–2.65 Å, 2 Ir at 3.01 Å
Volume 189.8 Å³ per formula unit, formation energy -0.512 eV/atom

### OsC2
Space group P-6m2 (No. 187), 3 atoms in the conventional cell
Cell: a = 2.848 Å, c = 3.990 Å
Os ×1 at 0.6667 0.3333 0.5000; neighbours 6 C at 2.08 Å, 6 Os at 2.85 Å
C ×2 at 0.0000 0.0000 0.8197; neighbours 1 C at 1.44 Å, 3 Os at 2.08 Å
Volume 28.0 Å³ per formula unit, formation energy 0.663 eV/atom

### CrPt
Space group R-3m (No. 166), 6 atoms in the conventional cell
Cell: a = 2.732 Å, c = 13.052 Å
Cr ×3 at 0.0000 0.0000 0.0000; neighbours 6 Pt at 2.69 Å, 6 Cr at 2.73 Å
Pt ×3 at 0.3333 0.6667 0.1667; neighbours 6 Cr at 2.69 Å, 6 Pt at 2.73 Å
Volume 28.1 Å³ per formula unit, formation energy -0.108 eV/atom
Same arrangement of atoms: MnPt, PuZr, LiAu, LuTh

### CaSn3S7
Space group P1 (No. 1), 22 atoms in the conventional cell
Cell: a = 6.435 Å, b = 6.763 Å, c = 12.552 Å, α = 96.01 °, β = 94.47 °, γ = 98.82 °
Ca ×1 at 0.2261 0.4530 0.9950; neighbours 7 S at 2.77–3.06 Å
Ca ×1 at 0.7842 0.0471 0.4994; neighbours 7 S at 2.85–3.05 Å
Sn ×1 at 0.8291 0.4371 0.2979; neighbours 5 S at 2.36–2.71 Å
Sn ×1 at 0.7497 0.6555 0.7225; neighbours 5 S at 2.42–2.58 Å
Sn ×1 at 0.2037 0.0225 0.2033; neighbours 6 S at 2.48–2.75 Å
Sn ×1 at 0.2940 0.8454 0.7749; neighbours 5 S at 2.42–2.63 Å
Sn ×1 at 0.6324 0.0487 0.0288; neighbours 6 S at 2.38–3.33 Å
Sn ×1 at 0.3758 0.4253 0.4808; neighbours 5 S at 2.40–2.83 Å
S ×1 at 0.0065 0.0702 0.0202; neighbours 2 Sn at 2.40–2.61 Å, 1 Ca at 2.81 Å
S ×1 at 0.0155 0.4730 0.4883; neighbours 2 Sn at 2.40–2.56 Å, 1 Ca at 3.05 Å
S ×1 at 0.0126 0.6253 0.1766; neighbours 2 Sn at 2.36–2.75 Å, 1 Ca at 2.98 Å
S ×1 at 0.0697 0.5272 0.7906; neighbours 2 Sn at 2.44–2.48 Å, 1 Ca at 2.81 Å
S ×1 at 0.8615 0.0797 0.2788; neighbours 3 Sn at 2.45–3.33 Å, 1 Ca at 2.88 Å
S ×1 at 0.9755 0.9714 0.7004; neighbours 2 Sn at 2.45–2.49 Å, 1 Ca at 2.85 Å
S ×1 at 0.4935 0.3109 0.1499; neighbours 3 Sn at 2.53–2.71 Å, 1 Ca at 2.84 Å
S ×1 at 0.4335 0.8013 0.1189; neighbours 2 Sn at 2.38–2.48 Å, 1 Ca at 2.77 Å
S ×1 at 0.4581 0.1682 0.8748; neighbours 2 Sn at 2.43 Å, 1 Ca at 2.97 Å
S ×1 at 0.5786 0.6899 0.8866; neighbours 3 Sn at 2.42–2.82 Å, 1 Ca at 3.06 Å
S ×1 at 0.3714 0.0787 0.3940; neighbours 2 Sn at 2.47–2.51 Å, 1 Ca at 2.92 Å
S ×1 at 0.5858 0.6459 0.3757; neighbours 2 Sn at 2.42–2.45 Å, 1 Ca at 3.02 Å
S ×1 at 0.5758 0.3234 0.6308; neighbours 2 Sn at 2.42–2.47 Å, 1 Ca at 2.91 Å
S ×1 at 0.4669 0.8004 0.6120; neighbours 3 Sn at 2.42–2.83 Å, 1 Ca at 2.97 Å
Volume 267.1 Å³ per formula unit, formation energy -0.743 eV/atom

---

## Average voltages against Na, lowest structures at 0 K (±0.14 V)

| composition without Na | step | Na per unit of it | voltage against Na metal (V) |
| --- | --- | --- | --- |
| Li2MnF6 | Li2MnF6 to NaLi2MnF6 | 0 to 1 | 4.54 |